Polymorphs of Cu3NiF6 (calculated, from a machine-learned potential, ±7 meV/atom)

A) P-1, 135.4 Å³ per formula unit, energy above the lowest 0 meV/atom
   Cu: 6 F at 1.84–2.34 Å
   Cu: 2 F at 1.84 Å
   Cu: 2 F at 1.86 Å
   Ni: 6 F at 1.96–2.03 Å
   F: 2 Cu at 1.86–2.02 Å, 1 Ni at 2.03 Å
   F: 1 Cu at 1.84 Å, 1 Ni at 1.96 Å
   F: 2 Cu at 1.84–2.34 Å, 1 Ni at 1.99 Å

B) P-1, 141.0 Å³ per formula unit, energy above the lowest 29 meV/atom
   Cu: 2 F at 1.90 Å
   Cu: 2 F at 1.83 Å
   Cu: 4 F at 1.85–1.91 Å
   Ni: 6 F at 1.98–2.04 Å
   F: 1 Cu at 1.85 Å, 1 Ni at 2.01 Å
   F: 2 Cu at 1.90 Å, 1 Ni at 2.04 Å
   F: 1 Cu at 1.83 Å, 1 Ni at 1.98 Å

---

Polymorphs of Li5Cu2Ni3O10 (±3 kcal/mol)

A) P-1, 170.9 Å³ per formula unit, relative energy 0.0 kcal/mol
   Li: 5 to 6 O at 1.95–2.34 Å
   Cu: 5 O at 1.80–2.30 Å
   Ni: 6 O at 1.85–2.18 Å
   O: 0 to 3 Ni at 1.85–2.18 Å, 2 to 4 Li at 1.95–2.34 Å, 0 to 2 Cu at 1.80–2.30 Å
B) P1, 169.6 Å³ per formula unit, relative energy 12.2 kcal/mol
   Li: 5 to 6 O at 1.91–2.45 Å
   Cu: 6 O at 1.82–2.38 Å
   Ni: 6 O at 1.86–2.24 Å
   O: 0 to 3 Ni at 1.86–2.24 Å, 1 to 2 Cu at 1.82–2.38 Å, 1 to 4 Li at 1.91–2.45 Å
C) P1, 193.5 Å³ per formula unit, relative energy 143.7 kcal/mol
   Li: 3 to 6 O at 1.83–2.22 Å
   Cu: 3 to 5 O at 1.89–2.23 Å
   Ni: 4 to 6 O at 1.85–2.14 Å
   O: 1 to 3 Li at 1.83–2.22 Å, 1 to 2 Ni at 1.85–2.14 Å, 0 to 1 Cu at 1.89–2.23 Å, 0 to 1 O at 1.52–1.55 Å

---

Polymorphs of Mg14NiCu (±10 kJ/mol)

A) Amm2, 330.8 Å³ per formula unit, relative energy 0.0 kJ/mol
   Mg: 8 to 12 Mg at 2.93–3.39 Å, 0 to 1 Ni at 2.69–2.93 Å, 0 to 1 Cu at 2.74–2.99 Å
   Cu: 8 Mg at 2.74–2.99 Å, 2 Ni at 3.18 Å
   Ni: 8 Mg at 2.69–2.93 Å, 2 Cu at 3.18 Å

B) P-6m2, 325.0 Å³ per formula unit, relative energy 20.1 kJ/mol
   Mg: 10 to 12 Mg at 2.95–3.24 Å, 0 to 2 Cu at 3.02–3.09 Å, 0 to 2 Ni at 2.95–3.09 Å
   Cu: 12 Mg at 3.02–3.09 Å
   Ni: 12 Mg at 2.95–3.09 Å

---

Polymorphs of MgCu2Ni4O8 (±7 meV/atom)

1) P-1, 144.9 Å³ per formula unit, relative energy 93 meV/atom
   Mg: 6 O at 2.02–2.15 Å
   Cu: 4 O at 1.86–2.17 Å
   Ni: 6 O at 1.84–2.33 Å
   O: 3 Ni at 1.84–2.33 Å, 0 to 1 Mg at 2.02–2.15 Å, 1 Cu at 1.86–2.17 Å
2) P-1, 143.4 Å³ per formula unit, relative energy 0 meV/atom
   Mg: 6 O at 2.03–2.19 Å
   Cu: 6 O at 1.97–2.36 Å
   Ni: 6 O at 1.87–2.18 Å
   O: 3 Ni at 1.87–2.18 Å, 1 to 2 Cu at 1.97–2.36 Å, 0 to 1 Mg at 2.03–2.19 Å
3) P1, 153.2 Å³ per formula unit, relative energy 177 meV/atom
   Mg: 5 O at 1.99–2.19 Å
   Cu: 4 O at 1.85–2.37 Å, 0 to 1 Ni at 2.36 Å
   Ni: 4 to 5 O at 1.83–2.09 Å, 0 to 1 Cu at 2.36 Å
   O: 2 to 3 Ni at 1.83–2.09 Å, 0 to 2 Cu at 1.85–2.37 Å, 0 to 1 Mg at 1.99–2.19 Å

---

Polymorphs of Mg6NiCu (±1.2 kcal/mol)

A) Cmmm, 146.4 Å³ per formula unit, relative energy 8.0 kcal/mol; a = 7.943 Å, b = 8.299 Å, c = 4.443 Å
   Mg (0.250, 0.750, 0.000): 2 Cu at 2.87 Å, 2 Ni at 2.87 Å, 8 Mg at 3.02–3.07 Å
   Mg (0.303, 0.000, 0.500): 2 Cu at 2.72 Å, 9 Mg at 2.88–3.13 Å, 2 Ni at 3.27 Å
   Mg (0.000, 0.809, 0.500): 2 Ni at 2.73 Å, 9 Mg at 2.88–3.16 Å, 2 Cu at 3.40 Å
   Cu (0.000, 0.500, 0.000): 12 Mg at 2.72–3.40 Å
   Ni (0.000, 0.000, 0.000): 12 Mg at 2.73–3.27 Å
B) Pm, 147.3 Å³ per formula unit, relative energy 0.0 kcal/mol; a = 5.824 Å, b = 4.479 Å, c = 5.909 Å, β = 107.1 °
   Mg (0.643, 0.500, 0.030): 2 Ni at 2.66 Å, 2 Cu at 2.77–3.15 Å, 9 Mg at 2.90–3.38 Å
   Mg (0.134, 0.500, 0.337): 1 Cu at 2.66 Å, 9 Mg at 2.90–3.22 Å, 2 Ni at 3.01 Å
   Mg (0.049, 0.500, 0.825): 1 Cu at 2.73 Å, 2 Ni at 2.80 Å, 8 Mg at 2.92–3.31 Å
   Mg (0.864, 0.000, 0.469): 2 Cu at 2.70 Å, 2 Ni at 2.71–3.20 Å, 9 Mg at 2.97–3.38 Å
   Mg (0.359, 0.000, 0.154): 1 Ni at 2.63 Å, 9 Mg at 2.95–3.16 Å, 2 Cu at 3.06 Å
   Mg (0.454, 0.000, 0.680): 1 Ni at 2.71 Å, 2 Cu at 2.78 Å, 8 Mg at 3.00–3.29 Å
   Cu (0.611, 0.500, 0.489): 10 Mg at 2.66–3.15 Å
   Ni (0.886, 0.000, 0.016): 10 Mg at 2.63–3.20 Å

---

Polymorphs of Cu2NiO4 (±1.1 kcal/mol)

a) C2/c, 67.1 Å³ per formula unit, energy above the lowest 0.0 kcal/mol; a = 7.299 Å, b = 9.574 Å, c = 5.258 Å, β = 133.1 °
   Cu (0.750, 0.250, 0.500): 4 O at 1.82–1.86 Å
   Cu (0.000, 0.500, 0.500): 4 O at 1.82 Å
   Ni (0.000, 0.082, 0.250): 6 O at 2.07–2.12 Å
   O (0.178, 0.337, 0.633): 2 Cu at 1.82 Å, 1 Ni at 2.12 Å
   O (0.802, 0.083, 0.723): 2 Cu at 1.82–1.86 Å, 2 Ni at 2.07 Å
b) I4_1/a, 66.5 Å³ per formula unit, energy above the lowest 1.0 kcal/mol; a = 5.271 Å, c = 9.573 Å; origin choice 2
   Cu (0.250, 0.250, 0.750): 4 O at 1.83 Å
   Ni (0.500, 0.750, 0.625): 4 O at 2.05 Å
   O (0.673, 0.950, 0.836): 2 Cu at 1.83 Å, 1 Ni at 2.05 Å

---

Polymorphs of Li3CuNi3O8 (±7 meV/atom)

1) C2/m, 132.0 Å³ per formula unit, relative energy 0 meV/atom; a = 9.797 Å, b = 5.686 Å, c = 5.836 Å, β = 125.7 °
   Li: 6 O at 2.01–2.22 Å
   Cu: 6 O at 1.95 Å
   Ni: 6 O at 1.87–2.07 Å
   O: 2 to 3 Ni at 1.87–2.07 Å, 2 to 3 Li at 2.01–2.22 Å, 0 to 1 Cu at 1.95 Å

2) P-1, 133.0 Å³ per formula unit, relative energy 19 meV/atom; a = 5.649 Å, b = 5.673 Å, c = 5.734 Å, α = 92.2 °, β = 118.8 °, γ = 118.3 °
   Li: 6 O at 2.03–2.24 Å
   Cu: 6 O at 1.86–2.05 Å
   Ni: 6 O at 1.88–2.10 Å
   O: 2 to 3 Ni at 1.88–2.10 Å, 2 to 3 Li at 2.03–2.24 Å, 0 to 1 Cu at 1.86–2.05 Å

---

Bond lengths by coordination number

bond: Ni(II)–F
neighbours: 6
average length, median (Å): 2.00
average length, middle 80% (Å): 1.98–2.02
crystals: 53
example: Na2NiGaF7